## Relaxed crystal structures (computed, machine-learned potential, ±1.2 kcal/mol per atom)

Nd5Co21B4
Space group P6/mmm (No. 191), 30 atoms in the conventional cell
Cell: a = 5.079 Å, c = 17.516 Å
Nd ×1 at 0.0000 0.0000 0.5000; neighbours 18 Co at 2.93–3.21 Å, 2 Nd at 3.42 Å
Nd ×2 at 0.0000 0.0000 0.1089; neighbours 18 Co at 2.93–3.24 Å, 2 Nd at 3.43–3.81 Å
Nd ×2 at 0.0000 0.0000 0.3049; neighbours 12 Co at 2.91 Å, 6 B at 2.93 Å, 2 Nd at 3.42–3.43 Å
Co ×2 at 0.3333 0.6667 0.5000; neighbours 9 Co at 2.46–2.93 Å, 3 Nd at 2.93 Å
Co ×4 at 0.3333 0.6667 0.1109; neighbours 9 Co at 2.43–2.93 Å, 3 Nd at 2.93 Å
Co ×6 at 0.0000 0.5000 0.2235; neighbours 2 B at 2.05 Å, 7 Co at 2.46–2.87 Å, 4 Nd at 2.91–3.24 Å
Co ×6 at 0.0000 0.5000 0.3874; neighbours 2 B at 2.05 Å, 7 Co at 2.46–2.87 Å, 4 Nd at 2.92–3.21 Å
Co ×3 at 0.0000 0.5000 0.0000; neighbours 8 Co at 2.43–2.54 Å, 4 Nd at 3.18 Å
B ×4 at 0.3333 0.6667 0.3053; neighbours 6 Co at 2.05 Å, 3 Nd at 2.93 Å
Volume 391.3 Å³ per formula unit, formation energy -132 kcal/mol

---

RbGaS2
Space group C2/c (No. 15), 64 atoms in the conventional cell
Cell: a = 10.439 Å, b = 10.439 Å, c = 15.327 Å, β = 99.82 °
Rb ×8 at 0.7857 0.0619 0.3938; neighbours 8 S at 3.30–3.73 Å
Rb ×8 at 0.4635 0.1873 0.6063; neighbours 8 S at 3.30–3.72 Å
Ga ×8 at 0.6028 0.1890 0.1669; neighbours 4 S at 2.27–2.30 Å
Ga ×8 at 0.1442 0.0641 0.8334; neighbours 4 S at 2.27–2.30 Å
S ×4 at 0.5000 0.4323 0.7500; neighbours 2 Ga at 2.27 Å, 4 Rb at 3.35–3.40 Å
S ×8 at 0.5435 0.3124 0.4255; neighbours 2 Ga at 2.29 Å, 4 Rb at 3.30–3.73 Å
S ×8 at 0.2931 0.9373 0.9223; neighbours 2 Ga at 2.30 Å, 4 Rb at 3.33–3.72 Å
S ×8 at 0.2554 0.1877 0.7504; neighbours 2 Ga at 2.27 Å, 4 Rb at 3.35–3.40 Å
S ×4 at 0.5000 0.0570 0.2500; neighbours 2 Ga at 2.27 Å, 4 Rb at 3.35–3.39 Å
Volume 102.9 Å³ per formula unit, formation energy -119 kcal/mol

---

NaBiTi2O6
Space group R3 (No. 146), 30 atoms in the conventional cell
Cell: a = 5.440 Å, c = 13.567 Å
Na ×3 at 0.6667 0.3333 0.0597; neighbours 6 O at 2.43–2.50 Å
Ti ×3 at 0.6667 0.3333 0.3166; neighbours 6 O at 1.84–2.12 Å
Ti ×3 at 0.3333 0.6667 0.1553; neighbours 6 O at 1.88–2.05 Å
Bi ×3 at 0.0000 0.0000 0.2135; neighbours 6 O at 2.28–2.45 Å
O ×9 at 0.4405 0.4427 0.2507; neighbours 2 Ti at 1.84–2.05 Å, 1 Bi at 2.45 Å, 1 Na at 2.50 Å
O ×9 at 0.1014 0.3211 0.0902; neighbours 2 Ti at 1.88–2.12 Å, 1 Bi at 2.28 Å, 1 Na at 2.43 Å
Volume 115.9 Å³ per formula unit, formation energy -599 kcal/mol

---

MgZn2Co4S8
Space group Imm2 (No. 44), 30 atoms in the conventional cell
Cell: a = 7.049 Å, b = 8.809 Å, c = 8.202 Å
Mg ×2 at 0.0000 0.5000 0.2330; neighbours 6 S at 2.48–2.84 Å
Zn ×4 at 0.5000 0.3267 0.4349; neighbours 4 S at 2.26–2.41 Å
Co ×4 at 0.2537 0.0000 0.2276; neighbours 6 S at 2.27–2.37 Å
Co ×4 at 0.0000 0.1652 0.5127; neighbours 4 S at 2.27–2.33 Å
S ×4 at 0.5000 0.1652 0.2203; neighbours 1 Zn at 2.26 Å, 3 Co at 2.27 Å
S ×4 at 0.2504 0.0000 0.9461; neighbours 1 Co at 2.31 Å, 2 Zn at 2.34 Å, 1 Mg at 2.48 Å
S ×4 at 0.2487 0.5000 0.0113; neighbours 3 Co at 2.29–2.33 Å, 1 Mg at 2.53 Å
S ×4 at 0.0000 0.1774 0.2290; neighbours 3 Co at 2.33–2.37 Å, 1 Zn at 2.41 Å, 1 Mg at 2.84 Å
Volume 254.6 Å³ per formula unit, formation energy -221 kcal/mol

---

Sr3MnRuO7
Space group I4mm (No. 107), 24 atoms in the conventional cell
Cell: a = 3.846 Å, c = 20.228 Å
Sr ×2 at 0.5000 0.5000 0.1869; neighbours 9 O at 2.44–2.73 Å
Sr ×2 at 0.0000 0.0000 0.3183; neighbours 9 O at 2.47–2.73 Å
Sr ×2 at 0.0000 0.0000 0.4941; neighbours 12 O at 2.65–2.83 Å
Mn ×2 at 0.5000 0.5000 0.4011; neighbours 6 O at 1.89–1.96 Å
Ru ×2 at 0.0000 0.0000 0.0963; neighbours 6 O at 1.92–2.02 Å
O ×2 at 0.5000 0.5000 0.3077; neighbours 1 Mn at 1.89 Å, 5 Sr at 2.44–2.73 Å
O ×2 at 0.0000 0.0000 0.1961; neighbours 1 Ru at 2.02 Å, 5 Sr at 2.47–2.73 Å
O ×4 at 0.0000 0.5000 0.4038; neighbours 2 Mn at 1.92 Å, 4 Sr at 2.59–2.65 Å
O ×4 at 0.5000 0.0000 0.0970; neighbours 2 Ru at 1.92 Å, 4 Sr at 2.65–2.83 Å
O ×2 at 0.5000 0.5000 0.4979; neighbours 1 Mn at 1.96 Å, 1 Ru at 1.99 Å, 4 Sr at 2.72 Å
Volume 149.6 Å³ per formula unit, formation energy -673 kcal/mol

---

LiCaAu2
Space group R-3m (No. 166), 12 atoms in the conventional cell
Cell: a = 4.465 Å, c = 14.348 Å
Li ×3 at 0.3333 0.6667 0.6667; neighbours 6 Au at 2.66 Å, 6 Ca at 3.52 Å
Ca ×3 at 0.6667 0.3333 0.8333; neighbours 8 Au at 3.05–3.10 Å, 6 Li at 3.52 Å
Au ×6 at 0.0000 0.0000 0.7129; neighbours 3 Li at 2.66 Å, 3 Au at 2.90 Å, 4 Ca at 3.05–3.10 Å
Volume 82.6 Å³ per formula unit, formation energy -49 kcal/mol